# Crystal structures (calculated, ±0.07 eV per atom)

U3Ge
Space group I4/mmm (No. 139), 8 atoms in the conventional cell
Cell: a = 4.316 Å, c = 8.591 Å
U ×4; neighbours 14 U at 3.04–4.32 Å, 4 Ge at 3.04 Å
U ×2; neighbours 12 U at 3.04–4.32 Å, 4 Ge at 3.05 Å
Ge ×2; neighbours 12 U at 3.04 Å
Volume 80.0 Å³ per formula unit, formation energy -0.99 eV per formula unit

---

UGe3
Space group Pm-3m (No. 221), 4 atoms in the conventional cell
Cell: a = 4.184 Å
U ×1; neighbours 12 Ge at 2.96 Å, 6 U at 4.18 Å
Ge ×3; neighbours 4 U at 2.96 Å
Volume 73.2 Å³ per formula unit, formation energy -1.62 eV per formula unit

---

UGe2
Space group Cmmm (No. 65), 12 atoms in the conventional cell
Cell: a = 3.972 Å, b = 14.931 Å, c = 4.106 Å
U ×4; neighbours 10 Ge at 2.91–3.22 Å, 7 U at 3.79–4.24 Å
Ge ×2; neighbours 4 Ge at 2.86 Å, 4 U at 2.91 Å
Ge ×2; neighbours 4 Ge at 2.86 Å, 4 U at 2.95 Å
Ge ×4; neighbours 2 Ge at 2.64 Å, 6 U at 2.95–3.22 Å
Volume 60.9 Å³ per formula unit, formation energy -1.41 eV per formula unit

---

U2Ge3
Space group P-6m2 (No. 187), 5 atoms in the conventional cell
Cell: a = 4.222 Å, c = 7.263 Å
U ×2; neighbours 9 Ge at 2.98–3.10 Å, 8 U at 3.43–4.22 Å
Ge ×1; neighbours 3 Ge at 2.44 Å, 6 U at 3.10 Å
Ge ×1; neighbours 6 U at 2.98 Å
Ge ×1; neighbours 3 Ge at 2.44 Å, 6 U at 3.10 Å
Volume 112.1 Å³ per formula unit, formation energy -1.08 eV per formula unit

---

U2Zr3Ge4
Space group P2_1/c (No. 14), 18 atoms in the conventional cell
Cell: a = 7.371 Å, b = 7.366 Å, c = 7.171 Å, β = 109.56 °
Zr ×4; neighbours 6 Ge at 2.70–2.84 Å, 4 Zr at 3.21–3.76 Å, 6 U at 3.43–3.92 Å
Zr ×2; neighbours 6 Ge at 2.82–2.91 Å, 4 Zr at 3.21 Å, 4 U at 3.44–3.48 Å
U ×4; neighbours 7 Ge at 2.89–3.16 Å, 8 Zr at 3.43–3.92 Å, 3 U at 3.62–3.77 Å
Ge ×4; neighbours 4 Zr at 2.70–2.91 Å, 1 Ge at 2.80 Å, 4 U at 2.89–3.15 Å
Ge ×4; neighbours 1 Ge at 2.68 Å, 5 Zr at 2.73–2.88 Å, 3 U at 2.94–3.16 Å
Volume 183.4 Å³ per formula unit, formation energy -7.16 eV per formula unit

---

VGe2
Space group P6_222 (No. 180), 9 atoms in the conventional cell
Cell: a = 4.778 Å, c = 6.595 Å
V ×3; neighbours 10 Ge at 2.60–2.76 Å, 4 V at 3.25 Å
Ge ×6; neighbours 5 Ge at 2.59–2.76 Å, 5 V at 2.60–2.76 Å
Volume 43.5 Å³ per formula unit, formation energy -0.58 eV per formula unit